Relaxed crystal structure (calculated, ±0.03 eV/atom)

SrCa2Lu10O18
Space group Pm (No. 6), 62 atoms in the conventional cell
Cell: a = 17.211 Å, b = 3.297 Å, c = 17.221 Å, β = 119.92 °
Sr: neighbours 9 O at 2.53–3.11 Å
Ca: neighbours 8 O at 2.36–3.13 Å
Lu: neighbours 6 to 8 O at 2.09–3.15 Å
O: neighbours 3 to 6 Lu at 2.09–3.15 Å, 0 to 2 Ca at 2.36–3.13 Å, 0 to 2 Sr at 2.53–3.11 Å
Volume 423.5 Å³ per formula unit, formation energy -3.775 eV/atom